## Lowest-energy products of mixtures of solids, 0 K (computed, machine-learned potential)

LaCl3 + U: no products of lower energy found
2 Yb2Se3 + 3 Tm → Yb + 3 YbTmSe2   -157 ± 11 kcal/mol
Ga2O3 + Pd: no products of lower energy found

3 SbF5 + 5 Ga → 3 Sb + 5 GaF3   -16.94 ± 0.5 eV
NiCl2 + Mg → Ni + MgCl2   -3.43 ± 0.08 eV
3 PaBr5 + 5 Pr → 3 Pa + 5 PrBr3   -16.09 ± 0.5 eV
2 RhF3 + 6 Hg → 2 Rh + 3 Hg2F2   -2.04 ± 0.3 eV